# Relaxed crystal structures (computed, machine-learned potential, ±1.2 kcal/mol per atom)

### B7H10
Space group P2_12_12_1 (No. 19), 136 atoms in the conventional cell
Cell: a = 8.838 Å, b = 9.842 Å, c = 12.919 Å
B ×4 at 0.9676 0.5769 0.4880
B ×4 at 0.8062 0.6698 0.4410
B ×4 at 0.6365 0.6139 0.3595
B ×4 at 0.5398 0.4793 0.4430
B ×4 at 0.6211 0.3325 0.5019
B ×4 at 0.7166 0.2425 0.4052
B ×4 at 0.6890 0.3314 0.2851
B ×4 at 0.7302 0.5158 0.2499
B ×4 at 0.9434 0.5384 0.2704
B ×4 at 0.0558 0.5000 0.3819
B ×4 at 0.5405 0.3133 0.3813
B ×4 at 0.5614 0.4637 0.3089
B ×4 at 0.8099 0.6613 0.3060
B ×4 at 0.9841 0.6626 0.3712
H ×4 at 0.8210 0.5617 0.5001
H ×4 at 0.9900 0.4461 0.4653
H ×4 at 0.9753 0.4243 0.3178
H ×4 at 0.8089 0.3086 0.3437
H ×4 at 0.7680 0.3044 0.4905
H ×4 at 0.6439 0.4635 0.5145
H ×4 at 0.0278 0.5972 0.5678
H ×4 at 0.7767 0.7627 0.4954
H ×4 at 0.5511 0.7046 0.3455
H ×4 at 0.0126 0.5354 0.1920
H ×4 at 0.4320 0.5222 0.4863
H ×4 at 0.5830 0.2841 0.5812
H ×4 at 0.7507 0.1268 0.4118
H ×4 at 0.6956 0.2574 0.2133
H ×4 at 0.7025 0.5369 0.1611
H ×4 at 0.4353 0.2427 0.8611
H ×4 at 0.7044 0.2403 0.7536
H ×4 at 0.0449 0.5175 0.7545
H ×4 at 0.0683 0.7547 0.8685
H ×4 at 0.3166 0.5352 0.8810
Volume 140.5 Å³ per formula unit, formation energy -11 kcal/mol

### Mg2CeNi9
Space group R-3m (No. 166), 36 atoms in the conventional cell
Cell: a = 4.829 Å, c = 23.673 Å
Ce ×3 at 0.6667 0.3333 0.3333
Mg ×6 at 0.6667 0.3333 0.1890
Ni ×18 at 0.5014 0.0028 0.0852
Ni ×6 at 0.3333 0.6667 0.0005
Ni ×3 at 0.3333 0.6667 0.1667
Volume 159.3 Å³ per formula unit, formation energy -74 kcal/mol